Relaxed crystal structures (computed, from a machine-learned potential, ±5 kJ/mol per atom)

LuSn2
Space group Cmcm (No. 63), 12 atoms in the conventional cell
Cell: a = 4.324 Å, b = 15.841 Å, c = 4.235 Å
Lu ×4 at 0.5000 0.0978 0.2500; neighbours 10 Sn at 3.07–3.36 Å, 6 Lu at 3.75–4.32 Å
Sn ×4 at 0.5000 0.4351 0.2500; neighbours 2 Sn at 2.95 Å, 6 Lu at 3.07–3.36 Å
Sn ×4 at 0.0000 0.2488 0.2500; neighbours 4 Sn at 3.03 Å, 4 Lu at 3.22 Å
Volume 72.5 Å³ per formula unit, formation energy -176 kJ/mol

---

CuMo3Br7
Space group Pn-3 (No. 201), 88 atoms in the conventional cell, origin choice 2
Cell: a = 13.308 Å
Cu ×8 at 0.9360 0.9360 0.9360; neighbours 3 Br at 2.38 Å
Mo ×24 at 0.5262 0.0329 0.1330; neighbours 5 Br at 2.58–2.61 Å, 4 Mo at 2.62 Å
Br ×8 at 0.8613 0.8613 0.6387; neighbours 3 Mo at 2.61 Å
Br ×24 at 0.3111 0.4280 0.6255; neighbours 3 Mo at 2.58 Å
Br ×24 at 0.1816 0.9309 0.0820; neighbours 1 Cu at 2.38 Å, 1 Mo at 2.61 Å
Volume 294.6 Å³ per formula unit, formation energy -757 kJ/mol
Same arrangement of atoms: CuW3Cl7, CuW3Br7, CuMo3Cl7

---

Na4H10TeSe2O16
Space group P2_1/c (No. 14), 66 atoms in the conventional cell
Cell: a = 4.648 Å, b = 12.689 Å, c = 12.094 Å, β = 97.34 °
Na ×4 at 0.1351 0.3515 0.2413; neighbours 6 O at 2.30–2.77 Å
Na ×4 at 0.6317 0.0737 0.0837; neighbours 6 O at 2.31–2.62 Å
Te ×2 at 0.0000 0.0000 0.5000; neighbours 6 O at 1.82–1.99 Å
H ×4 at 0.1238 0.9299 0.1000; neighbours 1 O at 0.97 Å
H ×4 at 0.8493 0.3656 0.8000; neighbours 1 O at 0.98 Å
H ×4 at 0.3970 0.4853 0.7787; neighbours 1 O at 0.97 Å
H ×4 at 0.1759 0.0886 0.2110; neighbours 1 O at 0.97 Å
H ×4 at 0.6996 0.2851 0.7120; neighbours 1 O at 0.98 Å
Se ×4 at 0.5187 0.3061 0.0053; neighbours 3 O at 1.64–1.77 Å
O ×4 at 0.2378 0.1156 0.4464; neighbours 1 Se at 1.72 Å, 1 Te at 1.99 Å
O ×4 at 0.2321 0.8974 0.4248; neighbours 1 Se at 1.77 Å, 1 Te at 1.98 Å, 1 Na at 2.53 Å
O ×4 at 0.7717 0.4864 0.8670; neighbours 1 Te at 1.82 Å, 1 Na at 2.51 Å
O ×4 at 0.2947 0.0266 0.2045; neighbours 2 H at 0.97 Å, 1 Na at 2.35 Å
O ×4 at 0.2821 0.3949 0.4249; neighbours 1 O at 1.50 Å, 3 Na at 2.30–2.39 Å
O ×4 at 0.4106 0.2585 0.1191; neighbours 1 Se at 1.64 Å, 2 Na at 2.39–2.62 Å
O ×4 at 0.9796 0.1193 0.9524; neighbours 1 H at 0.97 Å, 1 O at 1.50 Å, 2 Na at 2.48–2.77 Å
O ×4 at 0.8865 0.1848 0.2420; neighbours 2 H at 0.98 Å, 2 Na at 2.41–2.54 Å
Volume 353.7 Å³ per formula unit, formation energy -3559 kJ/mol

---

RbMg14B
Space group P1 (No. 1), 16 atoms in the conventional cell
Cell: a = 6.105 Å, b = 6.121 Å, c = 11.897 Å, α = 86.84 °, β = 79.00 °, γ = 62.10 °
Rb ×1 at 0.1081 0.9201 0.1148; neighbours 16 Mg at 3.53–4.51 Å, 2 B at 3.53–3.54 Å
Mg ×1 at 0.1073 0.1423 0.5732; neighbours 12 Mg at 3.13–3.38 Å
Mg ×1 at 0.0755 0.6468 0.6585; neighbours 12 Mg at 3.12–3.25 Å
Mg ×1 at 0.7815 0.5784 0.0886; neighbours 1 B at 2.25 Å, 6 Mg at 3.03–3.34 Å, 3 Rb at 3.56–3.59 Å
Mg ×1 at 0.6072 0.6434 0.5812; neighbours 12 Mg at 3.09–3.34 Å
Mg ×1 at 0.4492 0.2735 0.1377; neighbours 1 B at 2.35 Å, 6 Mg at 3.30–3.35 Å, 3 Rb at 3.53–3.69 Å
Mg ×1 at 0.5754 0.1551 0.6585; neighbours 12 Mg at 3.13–3.29 Å
Mg ×1 at 0.4599 0.8585 0.3347; neighbours 1 B at 2.36 Å, 10 Mg at 3.04–3.35 Å, 2 Rb at 3.59–4.47 Å
Mg ×1 at 0.2592 0.9208 0.8070; neighbours 10 Mg at 3.09–3.24 Å, 1 Rb at 3.60 Å
Mg ×1 at 0.4156 0.3687 0.4156; neighbours 1 B at 2.29 Å, 11 Mg at 3.13–3.34 Å
Mg ×1 at 0.2336 0.4214 0.8951; neighbours 10 Mg at 3.03–3.31 Å, 2 Rb at 3.83–4.17 Å
Mg ×1 at 0.9407 0.3747 0.3364; neighbours 1 B at 2.36 Å, 10 Mg at 3.04–3.34 Å, 2 Rb at 3.59–4.51 Å
Mg ×1 at 0.7553 0.4201 0.8290; neighbours 11 Mg at 3.13–3.38 Å
Mg ×1 at 0.9160 0.8752 0.4279; neighbours 10 Mg at 3.12–3.25 Å, 1 Rb at 3.72 Å
Mg ×1 at 0.7211 0.9320 0.8946; neighbours 10 Mg at 3.03–3.33 Å, 2 Rb at 3.82–4.17 Å
B ×1 at 0.5945 0.4691 0.2472; neighbours 5 Mg at 2.25–2.36 Å, 2 Rb at 3.53–3.54 Å
Volume 385.3 Å³ per formula unit, formation energy 236 kJ/mol

---

NaCa6TiSi4O18
Space group P-1 (No. 2), 30 atoms in the conventional cell
Cell: a = 5.611 Å, b = 7.492 Å, c = 9.687 Å, α = 78.22 °, β = 79.69 °, γ = 89.23 °
Na ×1 at 0.0000 0.0000 0.0000; neighbours 8 O at 2.30–2.89 Å
Ca ×2 at 0.1938 0.9068 0.3728; neighbours 7 O at 2.26–3.07 Å
Ca ×2 at 0.4878 0.6950 0.0316; neighbours 7 O at 2.22–2.57 Å
Ca ×2 at 0.7894 0.5912 0.6429; neighbours 6 O at 2.33–2.49 Å
Ti ×1 at 0.0000 0.5000 0.0000; neighbours 6 O at 1.87–2.01 Å
Si ×2 at 0.7392 0.1518 0.2806; neighbours 4 O at 1.60–1.68 Å
Si ×2 at 0.7578 0.7277 0.2700; neighbours 4 O at 1.60–1.67 Å
O ×2 at 0.8591 0.6842 0.1122; neighbours 1 Si at 1.63 Å, 1 Ti at 2.00 Å, 1 Ca at 2.35 Å, 1 Na at 2.47 Å
O ×2 at 0.4680 0.6913 0.2993; neighbours 1 Si at 1.62 Å, 3 Ca at 2.34–2.57 Å
O ×2 at 0.7872 0.2950 0.1269; neighbours 1 Si at 1.63 Å, 1 Ti at 2.01 Å, 1 Ca at 2.35 Å, 1 Na at 2.89 Å
O ×2 at 0.9234 0.1739 0.3870; neighbours 1 Si at 1.62 Å, 3 Ca at 2.26–2.51 Å
O ×2 at 0.4001 0.9967 0.0500; neighbours 1 O at 1.34 Å, 3 Ca at 2.34–3.07 Å, 1 Na at 2.38 Å
O ×2 at 0.8260 0.9510 0.2384; neighbours 2 Si at 1.67 Å, 1 Na at 2.30 Å, 1 Ca at 2.61 Å
O ×2 at 0.2453 0.4506 0.1096; neighbours 1 Ti at 1.87 Å, 3 Ca at 2.22–2.33 Å
O ×2 at 0.5421 0.8537 0.6502; neighbours 1 Si at 1.60 Å, 2 Ca at 2.29–2.40 Å
O ×2 at 0.9112 0.6393 0.3901; neighbours 1 Si at 1.60 Å, 3 Ca at 2.38–2.53 Å
Volume 392.1 Å³ per formula unit, formation energy -9114 kJ/mol

---

LiY3
Space group Pm-3m (No. 221), 4 atoms in the conventional cell
Cell: a = 4.929 Å
Li ×1 at 0.0000 0.0000 0.0000; neighbours 12 Y at 3.49 Å
Y ×3 at 0.5000 0.5000 0.0000; neighbours 8 Y at 3.49 Å, 4 Li at 3.49 Å
Volume 119.7 Å³ per formula unit, formation energy 90 kJ/mol
Same arrangement of atoms: LiTl3, Ir3Rh, Ca3Cd, MgZr3

---

LiCuRu2P4O14
Space group P1 (No. 1), 22 atoms in the conventional cell
Cell: a = 4.851 Å, b = 6.754 Å, c = 8.271 Å, α = 93.06 °, β = 91.83 °, γ = 107.53 °
Li ×1 at 0.4625 0.2015 0.8317; neighbours 4 O at 1.91–2.01 Å
Cu ×1 at 0.9817 0.0063 0.4805; neighbours 2 O at 1.96–1.99 Å
P ×1 at 0.3952 0.7563 0.8081; neighbours 4 O at 1.51–1.60 Å
P ×1 at 0.6132 0.2482 0.1925; neighbours 4 O at 1.52–1.59 Å
P ×1 at 0.0364 0.6560 0.2681; neighbours 4 O at 1.49–1.59 Å
P ×1 at 0.9599 0.3488 0.7281; neighbours 4 O at 1.51–1.57 Å
Ru ×1 at 0.4956 0.5031 0.4969; neighbours 6 O at 1.97–2.12 Å
Ru ×1 at 0.9942 0.9987 0.0044; neighbours 6 O at 1.99–2.08 Å
O ×1 at 0.1410 0.8362 0.1654; neighbours 1 P at 1.49 Å, 1 Ru at 2.01 Å
O ×1 at 0.8560 0.1721 0.8370; neighbours 1 P at 1.51 Å, 1 Li at 1.98 Å, 1 Ru at 2.08 Å
O ×1 at 0.4903 0.7550 0.6351; neighbours 1 P at 1.52 Å, 1 Ru at 2.01 Å
O ×1 at 0.5035 0.2490 0.3623; neighbours 1 P at 1.52 Å, 1 Ru at 2.01 Å
O ×1 at 0.1823 0.5291 0.8354; neighbours 2 P at 1.57–1.60 Å
O ×1 at 0.8082 0.4764 0.1594; neighbours 2 P at 1.59 Å
O ×1 at 0.2211 0.9102 0.8232; neighbours 1 P at 1.53 Å, 1 Li at 1.96 Å, 1 Ru at 2.05 Å
O ×1 at 0.7988 0.1031 0.1841; neighbours 1 P at 1.52 Å, 1 Ru at 2.00 Å
O ×1 at 0.2831 0.5762 0.3147; neighbours 1 P at 1.50 Å, 1 Ru at 1.97 Å
O ×1 at 0.6936 0.4109 0.6848; neighbours 1 P at 1.51 Å, 1 Li at 2.01 Å, 1 Ru at 2.02 Å
O ×1 at 0.6269 0.7765 0.9390; neighbours 1 P at 1.51 Å, 1 Ru at 1.99 Å
O ×1 at 0.3815 0.2165 0.0560; neighbours 1 P at 1.53 Å, 1 Li at 1.91 Å, 1 Ru at 2.02 Å
O ×1 at 0.1198 0.2933 0.5838; neighbours 1 P at 1.53 Å, 1 Cu at 1.99 Å, 1 Ru at 2.12 Å
O ×1 at 0.8720 0.7082 0.4142; neighbours 1 P at 1.55 Å, 1 Cu at 1.96 Å, 1 Ru at 2.09 Å
Volume 257.7 Å³ per formula unit, formation energy -4194 kJ/mol

---

BaDyO3
Space group Pm-3m (No. 221), 5 atoms in the conventional cell
Cell: a = 4.276 Å
Ba ×1 at 0.0000 0.0000 0.0000; neighbours 12 O at 3.02 Å
Dy ×1 at 0.5000 0.5000 0.5000; neighbours 6 O at 2.14 Å
O ×3 at 0.5000 0.5000 0.0000; neighbours 2 Dy at 2.14 Å, 4 Ba at 3.02 Å
Volume 78.2 Å³ per formula unit, formation energy -1519 kJ/mol
Same arrangement of atoms: TlAgCl3, KAlO3, EuSiO3, CsCdCl3

Relaxed crystal structures (±3 kJ/mol per atom)

### KHgF3
Space group Pm-3m (No. 221), 5 atoms in the conventional cell
Cell: a = 4.481 Å
K ×1 at 0.5000 0.5000 0.5000; neighbours 12 F at 3.17 Å
Hg ×1 at 0.0000 0.0000 0.0000; neighbours 6 F at 2.24 Å
F ×3 at 0.5000 0.0000 0.0000; neighbours 2 Hg at 2.24 Å, 4 K at 3.17 Å
Volume 90.0 Å³ per formula unit, formation energy -1001 kJ/mol
Same arrangement of atoms: AcTiO3, TlPrO3, KVF3, CsSnCl3

---

### Sr2ScBiO6
Space group Fm-3m (No. 225), 40 atoms in the conventional cell
Cell: a = 8.190 Å
Sr ×8 at 0.7500 0.7500 0.2500; neighbours 12 O at 2.90 Å
Sc ×4 at 0.5000 0.5000 0.5000; neighbours 6 O at 2.05 Å
Bi ×4 at 0.0000 0.0000 0.0000; neighbours 6 O at 2.04 Å
O ×24 at 0.7496 0.0000 0.5000; neighbours 1 Bi at 2.04 Å, 1 Sc at 2.05 Å, 4 Sr at 2.90 Å
Volume 137.3 Å³ per formula unit, formation energy -2606 kJ/mol
Same arrangement of atoms: K2TlCuBr6, Ba2ScNbO6, Cs2TlSbBr6, Rb2YAuI6

---

### Ag2BaHg2O4
Space group P4/nbm (No. 125), 18 atoms in the conventional cell, origin choice 2
Cell: a = 6.752 Å, c = 7.050 Å
Ba ×2 at 0.2500 0.2500 0.0000; neighbours 8 O at 2.84 Å
Ag ×4 at 0.5000 0.0000 0.5000; neighbours 2 O at 2.08 Å
Hg ×4 at 0.2500 0.7500 0.7798; neighbours 4 O at 2.00–2.78 Å
O ×8 at 0.5408 0.0408 0.7897; neighbours 2 Hg at 2.00–2.78 Å, 1 Ag at 2.08 Å, 2 Ba at 2.84 Å
Volume 160.7 Å³ per formula unit, formation energy -852 kJ/mol

---

### Y3Cr2Ga3O12
Space group Ia-3d (No. 230), 160 atoms in the conventional cell
Cell: a = 12.236 Å
Y ×24 at 0.1250 0.0000 0.2500; neighbours 8 O at 2.33–2.41 Å
Cr ×16 at 0.0000 0.0000 0.0000; neighbours 6 O at 1.99 Å
Ga ×24 at 0.8750 0.5000 0.7500; neighbours 4 O at 1.84 Å
O ×96 at 0.5997 0.6937 0.7776; neighbours 1 Ga at 1.84 Å, 1 Cr at 1.99 Å, 2 Y at 2.33–2.41 Å
Volume 229.0 Å³ per formula unit, formation energy -5829 kJ/mol
Same arrangement of atoms: Na3Li3In2F12, Na3Li3Rh2F12, Sr3Al2Ge3O12, Na3Li3Al2F12